## Polymorphs of Li2CoH8C2O10 (calculated, ±15 kJ/mol)

1) C2/c, 191.3 Å³ per formula unit, energy above the lowest 0.0 kJ/mol; a = 8.391 Å, b = 6.606 Å, c = 14.213 Å, β = 103.8 °
   Li: 5 O at 2.02–2.13 Å
   Co: 6 O at 2.07–2.19 Å
   H: 1 O at 0.97 Å
   C: 3 O at 1.27–1.30 Å
   O: 0 to 2 H at 0.97 Å, 0 to 2 Li at 2.02–2.13 Å, 0 to 1 C at 1.27–1.30 Å, 0 to 1 Co at 2.07–2.19 Å
2) P2_1/c, 190.7 Å³ per formula unit, energy above the lowest 71.2 kJ/mol; a = 5.819 Å, b = 5.697 Å, c = 12.178 Å, β = 109.2 °
   Li: 4 O at 1.91–2.19 Å
   Co: 6 O at 2.08 Å
   H: 1 O at 0.98 Å
   C: 3 O at 1.28 Å
   O: 0 to 2 H at 0.98 Å, 0 to 1 Co at 2.08 Å, 0 to 1 Li at 1.91–2.19 Å, 0 to 1 C at 1.28 Å